Relaxed crystal structures (calculated, machine-learned potential, ±0.05 eV per atom)

Tl4Ca3O9
Space group P2_1/c (No. 14), 64 atoms in the conventional cell
Cell: a = 12.221 Å, b = 6.642 Å, c = 11.068 Å, β = 102.64 °
Ca ×4 at 0.2050 0.8722 0.1987; neighbours 7 O at 2.28–2.64 Å
Ca ×4 at 0.2151 0.3758 0.2029; neighbours 8 O at 2.28–3.02 Å
Ca ×4 at 0.6271 0.1255 0.0126; neighbours 6 O at 2.21–2.42 Å
Tl ×4 at 0.9368 0.1253 0.1009; neighbours 6 O at 2.07–2.41 Å
Tl ×4 at 0.9380 0.6249 0.0980; neighbours 6 O at 2.13–2.38 Å
Tl ×4 at 0.6288 0.6281 0.0090; neighbours 6 O at 2.14–2.38 Å
Tl ×4 at 0.5008 0.8743 0.7476; neighbours 6 O at 2.14–2.43 Å
O ×4 at 0.5571 0.8687 0.1229; neighbours 3 Tl at 2.32–2.43 Å, 3 Ca at 2.36–3.02 Å
O ×4 at 0.5475 0.3788 0.1170; neighbours 4 Tl at 2.30–2.41 Å, 1 Ca at 2.37 Å
O ×4 at 0.7850 0.1259 0.1556; neighbours 1 Tl at 2.07 Å, 3 Ca at 2.21–2.28 Å
O ×4 at 0.7800 0.6216 0.1500; neighbours 2 Tl at 2.13 Å, 2 Ca at 2.33 Å
O ×4 at 0.3385 0.6186 0.1261; neighbours 2 Tl at 2.14–2.31 Å, 3 Ca at 2.39–2.59 Å
O ×4 at 0.3395 0.1266 0.1262; neighbours 2 Tl at 2.14–2.30 Å, 3 Ca at 2.37–2.60 Å
O ×4 at 0.1026 0.6214 0.0562; neighbours 3 Tl at 2.16–2.39 Å, 2 Ca at 2.44–2.49 Å
O ×4 at 0.1008 0.1283 0.0582; neighbours 3 Tl at 2.16–2.41 Å, 2 Ca at 2.46–2.50 Å
O ×4 at 0.0028 0.6254 0.7474; neighbours 4 Tl at 2.34–2.38 Å, 2 Ca at 2.64–2.83 Å
Volume 219.2 Å³ per formula unit, formation energy −28.62 eV per formula unit

---

Rb2TiTe3O12
Space group R-3m (No. 166), 54 atoms in the conventional cell
Cell: a = 7.123 Å, c = 17.339 Å
Rb ×6 at 0.3333 0.6667 0.2970; neighbours 18 O at 3.05–3.68 Å
Ti ×3 at 0.3333 0.6667 0.6667; neighbours 6 O at 1.93 Å
Te ×9 at 0.8333 0.1667 0.1667; neighbours 6 O at 1.86–1.93 Å
O ×18 at 0.4648 0.9295 0.8590; neighbours 2 Te at 1.93 Å, 3 Rb at 3.08–3.68 Å
O ×18 at 0.5375 0.0750 0.3962; neighbours 1 Te at 1.86 Å, 1 Ti at 1.93 Å, 3 Rb at 3.05–3.62 Å
Volume 253.9 Å³ per formula unit, formation energy −31.49 eV per formula unit
Same arrangement of atoms: Cs2GeTe3O12, Cs2LiAl3F12, Cs2LiCr3F12

---

HoCuAl3
Space group I4mm (No. 107), 10 atoms in the conventional cell
Cell: a = 4.071 Å, c = 10.792 Å
Ho ×2 at 0.0000 0.0000 0.0021; neighbours 12 Al at 3.06–3.43 Å, 4 Cu at 3.15 Å, 4 Ho at 4.07 Å
Al ×2 at 0.5000 0.5000 0.0993; neighbours 1 Cu at 2.33 Å, 4 Al at 2.66 Å, 4 Ho at 3.06 Å
Al ×4 at 0.0000 0.5000 0.2575; neighbours 2 Cu at 2.45 Å, 6 Al at 2.66–2.88 Å, 4 Ho at 3.33–3.43 Å
Cu ×2 at 0.0000 0.0000 0.3835; neighbours 5 Al at 2.33–2.45 Å, 4 Ho at 3.15 Å
Volume 89.4 Å³ per formula unit, formation energy −2.30 eV per formula unit
Same arrangement of atoms: CaAuAl3

---

CuY3GeS7
Space group P6_3 (No. 173), 24 atoms in the conventional cell
Cell: a = 9.815 Å, c = 5.710 Å
Y ×6 at 0.7739 0.6426 0.2483; neighbours 8 S at 2.74–3.13 Å
Cu ×2 at 0.0000 0.0000 0.7001; neighbours 3 S at 2.24 Å
Ge ×2 at 0.3333 0.6667 0.3312; neighbours 4 S at 2.17–2.22 Å
S ×6 at 0.5793 0.0984 0.9914; neighbours 1 Ge at 2.22 Å, 3 Y at 2.78–2.97 Å
S ×6 at 0.1627 0.2607 0.2201; neighbours 1 Cu at 2.24 Å, 4 Y at 2.74–3.13 Å
S ×2 at 0.6667 0.3333 0.4508; neighbours 1 Ge at 2.17 Å, 3 Y at 2.91 Å
Volume 238.2 Å³ per formula unit, formation energy −20.75 eV per formula unit
Same arrangement of atoms: CuY3GeSe7, CuSm3SnSe7, CuPr3SiS7, CuDy3GeS7

* * *

Relaxed crystal structures (±0.05 eV/atom)

AgPr3SiS7
Space group P6_3 (No. 173), 24 atoms in the conventional cell
Cell: a = 10.222 Å, c = 5.703 Å
Pr ×6 at 0.3595 0.2365 0.7466; neighbours 8 S at 2.85–3.05 Å
Si ×2 at 0.6667 0.3333 0.1601; neighbours 4 S at 2.09–2.13 Å
Ag ×2 at 0.0000 0.0000 0.8216; neighbours 3 S at 2.44 Å
S ×2 at 0.6667 0.3333 0.5273; neighbours 1 Si at 2.09 Å, 3 Pr at 3.05 Å
S ×6 at 0.5238 0.1145 0.0149; neighbours 1 Si at 2.13 Å, 3 Pr at 2.85–3.02 Å
S ×6 at 0.2683 0.1778 0.2609; neighbours 1 Ag at 2.44 Å, 4 Pr at 2.89–3.05 Å
Volume 258.0 Å³ per formula unit, formation energy -1.794 eV/atom
Same arrangement of atoms: AgLa3GeS7, CuY3GeS7, CuTb3SiSe7, CuY3SiS7

---

AlH3O3
Space group Pc (No. 7), 56 atoms in the conventional cell
Cell: a = 8.419 Å, b = 5.119 Å, c = 12.650 Å, β = 131.56 °
Al ×2 at 0.1932 0.2624 0.5153; neighbours 6 O at 1.84–2.05 Å
Al ×2 at 0.8107 0.2644 0.5014; neighbours 6 O at 1.79–2.11 Å
Al ×2 at 0.3328 0.7712 0.5051; neighbours 6 O at 1.84–1.95 Å
Al ×2 at 0.6617 0.7779 0.4920; neighbours 6 O at 1.81–1.99 Å
H ×2 at 0.3942 0.9374 0.7176; neighbours 1 O at 1.01 Å
H ×2 at 0.6055 0.5574 0.2962; neighbours 1 O at 0.98 Å
H ×2 at 0.9004 0.4702 0.7092; neighbours 1 O at 0.97 Å
H ×2 at 0.3234 0.1500 0.3893; neighbours 1 O at 0.98 Å
H ×2 at 0.6320 0.0838 0.6131; neighbours 1 O at 0.96 Å
H ×2 at 0.2897 0.6510 0.2979; neighbours 1 O at 0.97 Å
H ×2 at 0.1106 0.5757 0.6168; neighbours 1 O at 0.97 Å
H ×2 at 0.8818 0.9332 0.4092; neighbours 1 O at 0.97 Å
H ×2 at 0.7835 0.1257 0.2795; neighbours 1 O at 1.03 Å
H ×2 at 0.5527 0.4172 0.6141; neighbours 1 O at 0.97 Å
H ×2 at 0.0284 0.9448 0.7060; neighbours 1 O at 0.97 Å
H ×2 at 0.9573 0.6128 0.3926; neighbours 1 O at 0.97 Å
O ×2 at 0.2909 0.9507 0.6111; neighbours 1 H at 1.01 Å, 2 Al at 1.84 Å
O ×2 at 0.7267 0.5797 0.3972; neighbours 1 H at 0.98 Å, 2 Al at 1.90 Å
O ×2 at 0.7753 0.4550 0.6092; neighbours 1 H at 0.97 Å, 2 Al at 1.85–1.99 Å
O ×2 at 0.2247 0.0857 0.3996; neighbours 1 H at 0.98 Å, 2 Al at 1.88 Å
O ×2 at 0.6241 0.8981 0.6216; neighbours 1 H at 0.96 Å, 2 Al at 1.95 Å
O ×2 at 0.3943 0.6367 0.4002; neighbours 1 H at 0.97 Å, 2 Al at 1.85 Å
O ×2 at 0.1043 0.3871 0.6091; neighbours 1 H at 0.97 Å, 2 Al at 1.89–1.97 Å
O ×2 at 0.8928 0.1113 0.3881; neighbours 2 H at 0.97–1.03 Å, 2 Al at 2.05–2.11 Å
O ×2 at 0.4429 0.4615 0.6167; neighbours 1 H at 0.97 Å, 2 Al at 1.88–1.90 Å
O ×2 at 0.5697 0.0787 0.3909; neighbours 2 Al at 1.79–1.81 Å
O ×2 at 0.9256 0.9488 0.6037; neighbours 1 H at 0.97 Å, 2 Al at 1.88 Å
O ×2 at 0.0751 0.5666 0.3993; neighbours 1 H at 0.97 Å, 2 Al at 1.91–1.93 Å
Volume 51.0 Å³ per formula unit, formation energy -1.932 eV/atom

---

Mn4Ta2O9
Space group P-3c1 (No. 165), 30 atoms in the conventional cell
Cell: a = 5.309 Å, c = 14.274 Å
Ta ×4 at 0.0000 0.0000 0.8568; neighbours 6 O at 1.90–2.12 Å
Mn ×4 at 0.6667 0.3333 0.9812; neighbours 6 O at 2.14–2.25 Å
Mn ×4 at 0.6667 0.3333 0.1949; neighbours 6 O at 2.09–2.30 Å
O ×6 at 0.2772 0.0000 0.7500; neighbours 2 Mn at 2.09 Å, 2 Ta at 2.12 Å
O ×12 at 0.6925 0.6637 0.0858; neighbours 1 Ta at 1.90 Å, 3 Mn at 2.14–2.30 Å
Volume 174.2 Å³ per formula unit, formation energy -2.605 eV/atom
Same arrangement of atoms: Li2Ti4O9, Zn4Nb2O9, Mg4Nb2O9, Co4Nb2O9

---

Li3Ni3P4O16
Space group C2/c (No. 15), 104 atoms in the conventional cell
Cell: a = 17.909 Å, b = 6.457 Å, c = 9.973 Å, β = 90.03 °
Li ×8 at 0.0795 0.1700 0.5470; neighbours 3 O at 1.91–2.08 Å
Li ×4 at 0.5000 0.0941 0.7500; neighbours 6 O at 2.01–2.46 Å
Ni ×8 at 0.3417 0.9673 0.7589; neighbours 6 O at 1.86–2.07 Å
Ni ×4 at 0.2500 0.7500 0.5000; neighbours 6 O at 1.85–2.05 Å
P ×8 at 0.3041 0.5320 0.2501; neighbours 4 O at 1.49–1.61 Å
P ×8 at 0.4179 0.8347 0.5035; neighbours 4 O at 1.49–1.56 Å
O ×8 at 0.4055 0.9802 0.9060; neighbours 1 P at 1.56 Å, 1 Ni at 1.86 Å, 2 Li at 2.08–2.41 Å
O ×8 at 0.3503 0.6845 0.4988; neighbours 1 P at 1.55 Å, 1 Ni at 1.85 Å
O ×8 at 0.2563 0.0129 0.8632; neighbours 1 P at 1.59 Å, 2 Ni at 1.87–2.05 Å
O ×8 at 0.2391 0.5642 0.3601; neighbours 1 P at 1.61 Å, 2 Ni at 1.85–1.88 Å
O ×8 at 0.1515 0.7797 0.7841; neighbours 1 P at 1.49 Å, 1 Ni at 2.07 Å
O ×8 at 0.0144 0.2158 0.0382; neighbours 1 P at 1.49 Å, 2 Li at 1.91–2.46 Å
O ×8 at 0.0752 0.4288 0.8541; neighbours 1 P at 1.55 Å, 1 Ni at 1.88 Å, 1 Li at 2.01 Å
O ×8 at 0.1507 0.8486 0.2065; neighbours 1 P at 1.50 Å, 1 Li at 2.04 Å, 1 Ni at 2.07 Å
Volume 288.3 Å³ per formula unit, formation energy -2.078 eV/atom

---

Na2In2P2SO12
Space group Cc (No. 9), 76 atoms in the conventional cell
Cell: a = 15.302 Å, b = 8.872 Å, c = 8.940 Å, β = 124.59 °
Na ×4 at 0.1807 0.0627 0.7542; neighbours 8 O at 2.37–3.00 Å
Na ×4 at 0.2642 0.2577 0.5010; neighbours 6 O at 2.33–2.55 Å
In ×4 at 0.0979 0.2482 0.0582; neighbours 6 O at 2.04–2.19 Å
In ×4 at 0.3962 0.2499 0.9406; neighbours 6 O at 2.06–2.24 Å
P ×4 at 0.5048 0.4525 0.7676; neighbours 4 O at 1.52–1.54 Å
P ×4 at 0.3455 0.9013 0.7342; neighbours 4 O at 1.51–1.54 Å
S ×4 at 0.1469 0.4043 0.7473; neighbours 4 O at 1.46–1.48 Å
O ×4 at 0.1540 0.3588 0.9108; neighbours 1 S at 1.46 Å, 1 In at 2.17 Å
O ×4 at 0.0758 0.0313 0.9524; neighbours 1 P at 1.54 Å, 1 In at 2.09 Å, 2 Na at 2.37–3.00 Å
O ×4 at 0.9526 0.3450 0.8907; neighbours 1 P at 1.51 Å, 1 In at 2.04 Å
O ×4 at 0.3264 0.1327 0.0494; neighbours 1 P at 1.54 Å, 1 In at 2.09 Å, 1 Na at 2.37 Å
O ×4 at 0.4586 0.4308 0.1166; neighbours 1 P at 1.52 Å, 1 In at 2.06 Å, 1 Na at 2.88 Å
O ×4 at 0.5446 0.1336 0.0815; neighbours 1 S at 1.46 Å, 1 In at 2.13 Å
O ×4 at 0.2585 0.1726 0.2463; neighbours 1 P at 1.54 Å, 1 In at 2.15 Å, 2 Na at 2.35–2.42 Å
O ×4 at 0.0814 0.1524 0.2573; neighbours 1 P at 1.54 Å, 1 In at 2.11 Å, 2 Na at 2.45–2.55 Å
O ×4 at 0.1656 0.4330 0.2557; neighbours 1 S at 1.47 Å, 1 In at 2.19 Å, 1 Na at 2.40 Å
O ×4 at 0.2284 0.3229 0.7391; neighbours 1 S at 1.48 Å, 1 In at 2.24 Å, 2 Na at 2.45–2.55 Å
O ×4 at 0.4160 0.3624 0.7550; neighbours 1 P at 1.53 Å, 1 In at 2.10 Å, 1 Na at 2.33 Å
O ×4 at 0.3345 0.0735 0.7421; neighbours 1 P at 1.54 Å, 1 In at 2.14 Å, 2 Na at 2.42 Å
Volume 249.8 Å³ per formula unit, formation energy -2.229 eV/atom

---

Zn2As2O9
Space group P2_1/c (No. 14), 52 atoms in the conventional cell
Cell: a = 6.372 Å, b = 14.353 Å, c = 9.623 Å, β = 126.67 °
Zn ×4 at 0.7691 0.7385 0.3281; neighbours 5 O at 1.98–2.11 Å
Zn ×4 at 0.2921 0.8740 0.0656; neighbours 5 O at 1.95–2.15 Å
As ×4 at 0.3615 0.8199 0.4284; neighbours 4 O at 1.64–1.74 Å
As ×4 at 0.8664 0.9197 0.1382; neighbours 4 O at 1.63–1.75 Å
O ×4 at 0.4510 0.7965 0.2997; neighbours 1 As at 1.68 Å, 2 Zn at 2.05–2.15 Å
O ×4 at 0.6032 0.8482 0.6286; neighbours 1 As at 1.64 Å, 1 Zn at 1.98 Å
O ×4 at 0.1541 0.7387 0.4069; neighbours 1 As at 1.68 Å, 2 Zn at 2.03–2.09 Å
O ×4 at 0.1722 0.9207 0.3410; neighbours 2 As at 1.74 Å
O ×4 at 0.7765 0.0286 0.0978; neighbours 1 As at 1.63 Å, 1 Zn at 1.95 Å
O ×4 at 0.9252 0.8668 0.0091; neighbours 1 As at 1.68 Å, 2 Zn at 2.06 Å
O ×4 at 0.6751 0.8531 0.1625; neighbours 1 As at 1.67 Å, 2 Zn at 2.05–2.11 Å
O ×4 at 0.0139 0.8488 0.5873
O ×4 at 0.5576 0.9943 0.2997
Volume 176.5 Å³ per formula unit, formation energy -0.982 eV/atom

---

Mg2Sc3CrS8
Space group R-3m (No. 166), 42 atoms in the conventional cell
Cell: a = 7.433 Å, c = 18.088 Å
Mg ×6 at 0.0000 0.0000 0.1253; neighbours 4 S at 2.39–2.44 Å
Sc ×9 at 0.6667 0.8333 0.3333; neighbours 6 S at 2.54–2.57 Å
Cr ×3 at 0.0000 0.0000 0.5000; neighbours 6 S at 2.46 Å
S ×18 at 0.6383 0.8192 0.0850; neighbours 1 Mg at 2.44 Å, 1 Cr at 2.46 Å, 2 Sc at 2.57 Å
S ×6 at 0.3333 0.6667 0.4090; neighbours 1 Mg at 2.39 Å, 3 Sc at 2.54 Å
Volume 288.5 Å³ per formula unit, formation energy -1.847 eV/atom
Same arrangement of atoms: Mg2FeTi3S8, Mg2YV3S8, Cu2NiMn3O8, Mg2NiTi3S8

---

K2HgH2Cl4O
Space group Pbam (No. 55), 40 atoms in the conventional cell
Cell: a = 8.151 Å, b = 11.531 Å, c = 8.772 Å
K ×4 at 0.1020 0.1934 0.5000; neighbours 7 Cl at 3.08–3.27 Å, 2 O at 3.36 Å
K ×4 at 0.0814 0.1575 0.0000; neighbours 2 O at 2.79 Å, 7 Cl at 3.21–3.31 Å
Hg ×4 at 0.0000 0.5000 0.7712; neighbours 6 Cl at 2.39–3.20 Å
H ×8 at 0.0885 0.9761 0.7034; neighbours 1 O at 0.97 Å
Cl ×4 at 0.2962 0.9228 0.0000; neighbours 2 Hg at 2.75 Å, 3 K at 3.21 Å
Cl ×4 at 0.2520 0.9401 0.5000; neighbours 3 K at 3.08–3.27 Å, 2 Hg at 3.20 Å
Cl ×8 at 0.6197 0.8117 0.7475; neighbours 1 Hg at 2.39 Å, 4 K at 3.14–3.31 Å
O ×4 at 0.0000 0.0000 0.7703; neighbours 2 H at 0.97 Å, 4 K at 2.79–3.36 Å
Volume 206.1 Å³ per formula unit, formation energy -1.495 eV/atom